# Relaxed crystal structures (calculated, from a machine-learned potential, ±0.05 eV per atom)

Gd2RuAg
Space group Fm-3m (No. 225), 16 atoms in the conventional cell
Cell: a = 7.020 Å
Gd ×8 at 0.7500 0.7500 0.7500
Ag ×4 at 0.0000 0.0000 0.0000
Ru ×4 at 0.0000 0.0000 0.5000
Volume 86.5 Å³ per formula unit, formation energy -1.05 eV per formula unit
Same arrangement of atoms: Mn2IrRh, WMn2Ga, LiIr2Al, TaMnRe2

GdAgSi
Space group P-62m (No. 189), 9 atoms in the conventional cell
Cell: a = 7.047 Å, c = 4.202 Å
Gd ×3 at 0.0000 0.4176 0.0000
Si ×2 at 0.3333 0.6667 0.5000
Si ×1 at 0.0000 0.0000 0.0000
Ag ×3 at 0.0000 0.7521 0.5000
Volume 60.2 Å³ per formula unit, formation energy -1.80 eV per formula unit
Same arrangement of atoms: UPdIn, HfMnGe, MnPdP, LiYGe

GdAg2Si2
Space group I4/mmm (No. 139), 10 atoms in the conventional cell
Cell: a = 4.136 Å, c = 10.646 Å
Gd ×2 at 0.0000 0.0000 0.0000
Si ×4 at 0.0000 0.0000 0.6075
Ag ×4 at 0.5000 0.0000 0.7500
Volume 91.1 Å³ per formula unit, formation energy -2.02 eV per formula unit
Same arrangement of atoms: SmMn2Ge2, NdCr2Si2, CaCu2Ge2, PrMn2Ge2

SmGdAg2
Space group Fm-3m (No. 225), 16 atoms in the conventional cell
Cell: a = 7.294 Å
Sm ×4 at 0.0000 0.0000 0.5000
Gd ×4 at 0.0000 0.0000 0.0000
Ag ×8 at 0.7500 0.2500 0.7500
Volume 97.0 Å³ per formula unit, formation energy -1.02 eV per formula unit
Same arrangement of atoms: MgTbTl2, PmPrIn2, MgYAu2, NaAcHg2

GdAgSn2
Space group P4/mmm (No. 123), 4 atoms in the conventional cell
Cell: a = 4.583 Å, c = 4.371 Å
Gd ×1 at 0.0000 0.0000 0.0000
Ag ×1 at 0.5000 0.5000 0.0000
Sn ×2 at 0.0000 0.5000 0.5000
Volume 91.8 Å³ per formula unit, formation energy -2.11 eV per formula unit
Same arrangement of atoms: TiZnGa2, LiYIn2

Gd2AgTl
Space group Fm-3m (No. 225), 16 atoms in the conventional cell
Cell: a = 7.437 Å
Gd ×8 at 0.2500 0.7500 0.2500
Tl ×4 at 0.0000 0.5000 0.0000
Ag ×4 at 0.0000 0.0000 0.0000
Volume 102.8 Å³ per formula unit, formation energy -1.64 eV per formula unit
Same arrangement of atoms: Ca2CdIn, La2AgTl, MgDy2Al, NaCa2In